# Crystal structures (calculated, machine-learned potential, ±5 kJ/mol per atom)

Tb3GaFeS7
Space group P6_3 (No. 173), 24 atoms in the conventional cell
Cell: a = 9.595 Å, c = 6.083 Å
Tb ×6 at 0.8465 0.2232 0.8188; neighbours 8 S at 2.74–3.70 Å
Ga ×2 at 0.3333 0.6667 0.8942; neighbours 4 S at 2.24–2.27 Å
Fe ×2 at 0.0000 0.0000 0.0008; neighbours 6 S at 2.48–2.56 Å
S ×6 at 0.1384 0.2412 0.7400; neighbours 2 Fe at 2.48–2.56 Å, 4 Tb at 2.76–3.70 Å
S ×6 at 0.5681 0.0875 0.5512; neighbours 1 Ga at 2.27 Å, 3 Tb at 2.75–2.98 Å
S ×2 at 0.3333 0.6667 0.5264; neighbours 1 Ga at 2.24 Å, 3 Tb at 2.74 Å
Volume 242.5 Å³ per formula unit, formation energy -2056 kJ/mol

Ti4Si2O17
Space group P1 (No. 1), 92 atoms in the conventional cell
Cell: a = 10.887 Å, b = 10.999 Å, c = 13.220 Å, α = 90.04 °, β = 90.01 °, γ = 90.00 °
Ti: neighbours 5 to 6 O at 1.79–2.65 Å
Si: neighbours 4 O at 1.61–1.63 Å
O: neighbours 0 to 3 Ti at 1.79–2.65 Å, 0 to 2 O at 1.26–1.53 Å, 0 to 1 Si at 1.61–1.63 Å
Volume 395.7 Å³ per formula unit, formation energy -5104 kJ/mol

Mg2Er
Space group Fd-3m (No. 227), 24 atoms in the conventional cell, origin choice 2
Cell: a = 8.448 Å
Er ×8 at 0.1250 0.1250 0.6250; neighbours 12 Mg at 3.50 Å, 4 Er at 3.66 Å
Mg ×16 at 0.7500 0.0000 0.7500; neighbours 6 Mg at 2.99 Å, 6 Er at 3.50 Å
Volume 75.4 Å³ per formula unit, formation energy -25 kJ/mol

Ti2VTe4
Space group C2/m (No. 12), 14 atoms in the conventional cell
Cell: a = 14.303 Å, b = 3.800 Å, c = 6.834 Å, β = 117.33 °
Ti ×4 at 0.2520 0.0000 0.2939; neighbours 6 Te at 2.72–2.91 Å, 1 V at 3.22 Å, 4 Ti at 3.42–3.80 Å
V ×2 at 0.0000 0.0000 0.0000; neighbours 6 Te at 2.72–2.78 Å, 2 Ti at 3.22 Å, 2 V at 3.80 Å
Te ×4 at 0.1073 0.0000 0.4479; neighbours 3 Ti at 2.72–2.74 Å, 1 V at 2.72 Å
Te ×4 at 0.3666 0.0000 0.0352; neighbours 2 V at 2.78 Å, 3 Ti at 2.84–2.91 Å
Volume 165.0 Å³ per formula unit, formation energy -508 kJ/mol

* * *

# Polymorphs of Tb2CoGe2 (±0.8 kcal/mol)

a) C2/m, 103.7 Å³ per formula unit, energy above the lowest 17.9 kcal/mol
   Tb: 7 Ge at 2.87–3.11 Å, 2 Co at 3.15 Å, 10 Tb at 3.78–4.67 Å
   Tb: 5 Ge at 2.87–3.07 Å, 4 Co at 2.89–3.16 Å, 10 Tb at 3.60–4.67 Å
   Co: 3 Ge at 2.44–2.64 Å, 1 Co at 2.47 Å, 6 Tb at 2.89–3.16 Å
   Ge: 2 Co at 2.44 Å, 1 Ge at 2.57 Å, 6 Tb at 2.95–3.11 Å
   Ge: 1 Co at 2.64 Å, 6 Tb at 2.87–2.95 Å

b) C2/m, 98.2 Å³ per formula unit, energy above the lowest 0.0 kcal/mol
   Tb: 6 Ge at 2.89–3.11 Å, 2 Co at 3.27 Å, 9 Tb at 3.45–4.19 Å
   Tb: 7 Ge at 2.90–3.28 Å, 4 Co at 3.01–3.14 Å, 7 Tb at 3.47–4.19 Å
   Co: 4 Ge at 2.39–2.53 Å, 6 Tb at 3.01–3.27 Å, 2 Co at 3.19 Å
   Ge: 1 Co at 2.53 Å, 1 Ge at 2.68 Å, 7 Tb at 2.90–3.11 Å
   Ge: 3 Co at 2.39–2.46 Å, 1 Ge at 2.81 Å, 6 Tb at 2.89–3.28 Å